Ternary iodides from SnI2 and iodides of the alkali metals (calculated, machine-learned potential, ±0.8 kcal/mol)

element: K, Rb, Cs
reaction: KI + SnI2 = KSnI3, RbI + SnI2 = RbSnI3, CsI + SnI2 = CsSnI3
reaction energy per formula unit formed (kcal/mol): 0, -2, -4
change in volume (%): -0.4, -2.9, 4.4